Reaction energies between solids at 0 K (calculated)

4 K3N + 3 HfSe2 -> 6 K2Se + Hf3N4   -675 ± 20 kcal/mol
3 Na2S + 2 LaI3 -> 6 NaI + La2S3   -115 ± 9 kcal/mol
3 CaBr2 + Lu2Se3 -> 3 CaSe + 2 LuBr3   39 ± 10 kcal/mol
K2S + MgTe -> K2Te + MgS   -26 ± 3 kcal/mol
2 Mg3N2 + 3 ZrSe2 -> 6 MgSe + Zr3N4   -168 ± 15 kcal/mol
3 Ag2Te + 2 AlN -> 2 Ag3N + Al2Te3   261 ± 10 kcal/mol
2 LiCl + Rb2S -> Li2S + 2 RbCl   -35 ± 4 kcal/mol
Al2Se3 + Sc2O3 -> Al2O3 + Sc2Se3   -49 ± 7 kcal/mol

* * *

K3N + NdI3 → 3 KI + NdN   -211 ± 6 kcal/mol
2 GaCl3 + Nd2Te3 → Ga2Te3 + 2 NdCl3   -95 ± 9 kcal/mol
3 CaF2 + 2 ScI3 → 3 CaI2 + 2 ScF3   -52 ± 3 kcal/mol